## Lowest-energy products of mixtures of solids, 0 K (calculated)

CaS + Th: no products of lower energy found
GaCl3 + PdCl2: no products of lower energy found

* * *

## Bond lengths by coordination number

bond,neighbours,"average length, median (Å)","average length, middle 80% (Å)",crystals,example
Ca–S,4,2.69,2.61–2.70,11,CaCo2S4
Ca–S,6,2.81,2.73–2.92,62,Ca3Sn4S11
Ca–S,7,2.92,2.85–2.98,23,CaEr2S4
Ca–S,8,2.97,2.91–3.04,27,CaNd2S4